Crystal structures (computed, machine-learned potential, ±1.2 kcal/mol per atom)

Sc3Re2Si3
Space group P1 (No. 1), 32 atoms in the conventional cell
Cell: a = 5.274 Å, b = 10.061 Å, c = 11.077 Å, α = 80.48 °, β = 76.27 °, γ = 74.98 °
Sc ×1; neighbours 6 Si at 2.53–3.25 Å, 3 Re at 2.76–3.30 Å, 6 Sc at 3.15–3.60 Å
Sc ×1; neighbours 6 Si at 2.78–2.87 Å, 5 Re at 2.93–3.95 Å, 6 Sc at 3.23–3.62 Å
Sc ×1; neighbours 6 Si at 2.52–3.29 Å, 3 Re at 2.78–3.25 Å, 6 Sc at 3.16–3.60 Å
Sc ×1; neighbours 7 Si at 2.77–3.29 Å, 5 Re at 2.92–3.39 Å, 6 Sc at 3.25–4.15 Å
Sc ×1; neighbours 4 Si at 2.81–2.89 Å, 5 Re at 2.85–3.10 Å, 6 Sc at 3.31–3.60 Å
Sc ×1; neighbours 6 Si at 2.78–2.87 Å, 5 Re at 2.93–3.92 Å, 6 Sc at 3.23–3.65 Å
Sc ×1; neighbours 4 Si at 2.65–3.03 Å, 5 Re at 2.95–3.70 Å, 6 Sc at 3.23–4.09 Å
Sc ×1; neighbours 5 Si at 2.75–3.05 Å, 4 Re at 2.78–3.58 Å, 6 Sc at 3.15–3.45 Å
Sc ×1; neighbours 4 Si at 2.67–3.04 Å, 5 Re at 2.96–3.91 Å, 6 Sc at 3.22–4.15 Å
Sc ×1; neighbours 4 Si at 2.74–2.93 Å, 5 Re at 2.94–3.24 Å, 6 Sc at 3.33–3.60 Å
Sc ×1; neighbours 5 Si at 2.71–3.04 Å, 4 Re at 2.90–3.76 Å, 6 Sc at 3.16–3.45 Å
Sc ×1; neighbours 7 Si at 2.75–3.50 Å, 5 Re at 2.92–3.35 Å, 6 Sc at 3.28–4.09 Å
Re ×1; neighbours 4 Si at 2.45–2.49 Å, 7 Sc at 2.95–3.45 Å, 2 Re at 3.21–3.38 Å
Re ×1; neighbours 4 Si at 2.45–2.50 Å, 7 Sc at 2.96–3.47 Å, 2 Re at 3.17–3.28 Å
Re ×1; neighbours 5 Si at 2.35–2.50 Å, 7 Sc at 2.92–3.25 Å, 1 Re at 3.21 Å
Re ×1; neighbours 2 Si at 2.43–2.47 Å, 3 Re at 2.53–3.38 Å, 8 Sc at 2.90–3.95 Å
Re ×1; neighbours 6 Si at 2.38–2.67 Å, 2 Re at 2.73 Å, 5 Sc at 2.76–3.46 Å
Re ×1; neighbours 5 Si at 2.40–2.50 Å, 7 Sc at 2.92–3.30 Å, 1 Re at 3.17 Å
Re ×1; neighbours 6 Si at 2.40–2.69 Å, 2 Re at 2.73 Å, 5 Sc at 2.78–3.46 Å
Re ×1; neighbours 2 Si at 2.44–2.51 Å, 3 Re at 2.53–3.28 Å, 8 Sc at 2.78–3.92 Å
Si ×1; neighbours 2 Re at 2.39 Å, 1 Si at 2.60 Å, 6 Sc at 2.61–2.92 Å
Si ×1; neighbours 3 Re at 2.40–2.52 Å, 2 Si at 2.45–2.55 Å, 5 Sc at 2.53–3.25 Å
Si ×1; neighbours 2 Re at 2.46 Å, 1 Si at 2.60 Å, 6 Sc at 2.70–2.93 Å
Si ×1; neighbours 1 Si at 2.44 Å, 2 Re at 2.53–2.66 Å, 6 Sc at 2.73–3.04 Å
Si ×1; neighbours 4 Re at 2.41–2.50 Å, 5 Sc at 2.67–3.50 Å
Si ×1; neighbours 4 Re at 2.35–2.51 Å, 5 Sc at 2.65–3.29 Å
Si ×1; neighbours 1 Si at 2.45 Å, 2 Re at 2.53–2.65 Å, 6 Sc at 2.74–3.05 Å
Si ×1; neighbours 4 Re at 2.45–2.69 Å, 1 Si at 2.55 Å, 4 Sc at 2.71–2.80 Å
Si ×1; neighbours 2 Re at 2.49 Å, 2 Si at 2.62–2.66 Å, 6 Sc at 2.86–3.04 Å
Si ×1; neighbours 2 Re at 2.47 Å, 2 Si at 2.62–2.66 Å, 6 Sc at 2.86–2.94 Å
Si ×1; neighbours 4 Re at 2.45–2.67 Å, 1 Si at 2.54 Å, 4 Sc at 2.71–2.82 Å
Si ×1; neighbours 3 Re at 2.38–2.50 Å, 2 Si at 2.44–2.54 Å, 5 Sc at 2.52–3.29 Å
Volume 137.0 Å³ per formula unit, formation energy -94 kcal/mol

KCa9MgP7O28
Space group R3c (No. 161), 276 atoms in the conventional cell
Cell: a = 10.354 Å, c = 36.739 Å
K ×6; neighbours 9 O at 2.58–3.27 Å
Ca ×18; neighbours 9 O at 2.37–2.93 Å
Ca ×18; neighbours 8 O at 2.36–2.69 Å
Ca ×18; neighbours 8 O at 2.31–2.93 Å
Mg ×6; neighbours 6 O at 2.07–2.09 Å
P ×18; neighbours 4 O at 1.53–1.55 Å
P ×18; neighbours 4 O at 1.53–1.54 Å
P ×6; neighbours 4 O at 1.53 Å
O ×18; neighbours 1 P at 1.53 Å, 3 Ca at 2.35–2.54 Å
O ×18; neighbours 1 P at 1.54 Å, 1 Mg at 2.09 Å, 2 Ca at 2.39–2.44 Å
O ×18; neighbours 1 P at 1.53 Å, 3 Ca at 2.31–2.67 Å
O ×18; neighbours 1 P at 1.54 Å, 3 Ca at 2.37–2.69 Å
O ×18; neighbours 1 P at 1.53 Å, 3 Ca at 2.45–2.93 Å, 1 K at 3.27 Å
O ×18; neighbours 1 P at 1.55 Å, 1 Mg at 2.07 Å, 2 Ca at 2.44–2.47 Å
O ×18; neighbours 1 P at 1.55 Å, 3 Ca at 2.36–2.46 Å
O ×6; neighbours 1 P at 1.53 Å, 3 Ca at 2.45 Å
O ×18; neighbours 1 P at 1.54 Å, 3 Ca at 2.37–2.93 Å, 1 K at 2.96 Å
O ×18; neighbours 1 P at 1.53 Å, 2 Ca at 2.38–2.59 Å, 1 K at 2.58 Å
Volume 568.5 Å³ per formula unit, formation energy -3426 kcal/mol
Same arrangement of atoms: KCa9CoP7O28, KCa9MnP7O28

Li4Mn3TiO8
Space group P1 (No. 1), 16 atoms in the conventional cell
Cell: a = 4.964 Å, b = 5.631 Å, c = 6.439 Å, α = 88.05 °, β = 89.21 °, γ = 89.69 °
Li ×1; neighbours 4 O at 1.95–1.98 Å
Li ×1; neighbours 4 O at 1.94–2.01 Å
Li ×1; neighbours 4 O at 1.97–2.03 Å
Li ×1; neighbours 4 O at 1.96–2.03 Å
Ti ×1; neighbours 4 O at 1.82–1.83 Å
Mn ×1; neighbours 4 O at 2.00–2.06 Å
Mn ×1; neighbours 4 O at 2.01–2.06 Å
Mn ×1; neighbours 4 O at 1.77–1.83 Å
O ×1; neighbours 1 Ti at 1.83 Å, 2 Li at 2.01–2.03 Å, 1 Mn at 2.06 Å
O ×1; neighbours 1 Ti at 1.82 Å, 2 Li at 1.96 Å, 1 Mn at 2.01 Å
O ×1; neighbours 2 Mn at 1.78–2.03 Å, 2 Li at 1.97 Å
O ×1; neighbours 2 Mn at 1.83–2.06 Å, 2 Li at 1.97–2.03 Å
O ×1; neighbours 2 Mn at 1.77–2.03 Å, 2 Li at 1.94–1.99 Å
O ×1; neighbours 1 Ti at 1.82 Å, 2 Li at 1.95–1.97 Å, 1 Mn at 2.03 Å
O ×1; neighbours 2 Mn at 1.79–2.00 Å, 2 Li at 1.98 Å
O ×1; neighbours 1 Ti at 1.82 Å, 2 Li at 1.95–1.98 Å, 1 Mn at 2.04 Å
Volume 179.9 Å³ per formula unit, formation energy -850 kcal/mol

FePCl8
Space group Pbcm (No. 57), 40 atoms in the conventional cell
Cell: a = 5.999 Å, b = 13.535 Å, c = 13.590 Å
Fe ×4; neighbours 4 Cl at 2.19–2.22 Å
P ×4; neighbours 4 Cl at 1.93 Å
Cl ×8; neighbours 1 Fe at 2.19 Å
Cl ×4; neighbours 1 Fe at 2.22 Å
Cl ×4; neighbours 1 Fe at 2.19 Å
Cl ×8; neighbours 1 P at 1.93 Å
Cl ×8; neighbours 1 P at 1.94 Å
Volume 275.8 Å³ per formula unit, formation energy -214 kcal/mol

TbFeAl
Space group Amm2 (No. 38), 24 atoms in the conventional cell
Cell: a = 8.608 Å, b = 5.404 Å, c = 9.396 Å
Tb ×4; neighbours 7 Fe at 3.11–3.19 Å, 5 Al at 3.14 Å, 4 Tb at 3.19–3.30 Å
Tb ×4; neighbours 5 Fe at 3.04–3.26 Å, 7 Al at 3.07–3.22 Å, 4 Tb at 3.26–3.42 Å
Al ×2; neighbours 6 Fe at 2.61–2.78 Å, 6 Tb at 3.07–3.14 Å
Al ×4; neighbours 4 Al at 2.65–2.76 Å, 2 Fe at 2.73 Å, 6 Tb at 3.14–3.22 Å
Al ×2; neighbours 4 Al at 2.67–2.75 Å, 2 Fe at 2.68 Å, 6 Tb at 3.14–3.20 Å
Fe ×4; neighbours 2 Fe at 2.55 Å, 4 Al at 2.61–2.73 Å, 6 Tb at 3.11–3.26 Å
Fe ×4; neighbours 4 Fe at 2.55–2.78 Å, 2 Al at 2.64–2.78 Å, 6 Tb at 3.04–3.15 Å
Volume 54.6 Å³ per formula unit, formation energy -21 kcal/mol

Na3SrZnLaSi6O17
Space group Pcca (No. 54), 116 atoms in the conventional cell
Cell: a = 14.404 Å, b = 5.172 Å, c = 19.680 Å
Na ×8; neighbours 6 O at 2.38–2.70 Å
Na ×4; neighbours 6 O at 2.32–2.51 Å
Sr ×4; neighbours 8 O at 2.56–2.75 Å
La ×4; neighbours 8 O at 2.46–2.70 Å
Zn ×4; neighbours 4 O at 1.93–1.96 Å
Si ×8; neighbours 4 O at 1.58–1.65 Å
Si ×8; neighbours 4 O at 1.58–1.67 Å
Si ×8; neighbours 4 O at 1.58–1.68 Å
O ×8; neighbours 1 Si at 1.58 Å, 1 La at 2.46 Å, 1 Sr at 2.56 Å
O ×8; neighbours 1 Si at 1.58 Å, 1 Na at 2.38 Å, 1 La at 2.49 Å
O ×8; neighbours 2 Si at 1.65–1.67 Å, 1 La at 2.70 Å
O ×8; neighbours 1 Si at 1.61 Å, 1 Zn at 1.96 Å, 1 Na at 2.44 Å, 1 La at 2.51 Å
O ×8; neighbours 2 Si at 1.65–1.68 Å, 1 Na at 2.51 Å, 1 Sr at 2.75 Å
O ×4; neighbours 2 Si at 1.64 Å, 2 Na at 2.64 Å
O ×8; neighbours 1 Si at 1.58 Å, 2 Na at 2.32–2.42 Å, 1 Sr at 2.61 Å
O ×8; neighbours 2 Si at 1.65 Å, 2 Na at 2.39–2.70 Å
O ×8; neighbours 1 Si at 1.60 Å, 1 Zn at 1.93 Å, 1 Na at 2.40 Å, 1 Sr at 2.58 Å
Volume 366.5 Å³ per formula unit, formation energy -2065 kcal/mol